Mixtures of solids and their lowest-energy products at 0 K (computed)

3 NbBr5 + 5 La → 3 Nb + 5 LaBr3   -674 ± 10 kcal/mol
2 AuF3 + 3 Be → 2 Au + 3 BeF2   -565 ± 5 kcal/mol
RuS2 + 2 Eu → Ru + 2 EuS   -180 ± 4 kcal/mol
NaCl + AcCl3: no products of lower energy found
EuBr3 + DyBr3: no products of lower energy found
TcO2 + 2 Mg → Tc + 2 MgO   -181 ± 2 kcal/mol
13 IrS2 + 13 W → 2 Ir2S3 + 3 WIr3 + 10 WS2   -409 ± 30 kcal/mol
Li3N + PmN: no products of lower energy found
Na2S + Ru: no products of lower energy found
AuF3 + CoF2: no products of lower energy found

TaI5 + InI3: no products of lower energy found
Pr2Te3 + 7 In2Te3 -> 2 In7Te10 + 2 PrTe2   -10 ± 30 kcal/mol

PmI3 + AcI3: no products of lower energy found
2 SnCl2 + OsCl4 → Os + 2 SnCl4   -1.93 ± 0.2 eV
3 AgBr + Ce → 3 Ag + CeBr3   -6.05 ± 0.14 eV
EuN + LaN: no products of lower energy found
Pm2O3 + Ir: no products of lower energy found
SiO2 + Sn: no products of lower energy found
Al2O3 + 3 Rb2O → 2 Rb3AlO3   -3.46 ± 0.2 eV
TaBr5 + AsBr3: no products of lower energy found
SrI2 + Zn: no products of lower energy found
AgF + HoF3: no products of lower energy found

CoO + Ho2O3: no products of lower energy found

BaI2 + CdI2: no products of lower energy found

3 RuS2 + 4 Nd = 3 Ru + 2 Nd2S3
Formation energies (kJ/mol): RuS2 -202.6; Nd 0.0; Ru 0.0; Nd2S3 -1168.2.
ΔE = 3×(0.0) + 2×(-1168.2) − 3×(-202.6) − 4×(0.0) ≈ -1729 ± 40 kJ/mol